# Crystal structures (computed, ±0.07 eV per atom)

Na6V2B4SO16
Space group Fd-3 (No. 203), 232 atoms in the conventional cell, origin choice 2
Cell: a = 13.783 Å
Na ×48 at 0.6250 0.4064 0.1250; neighbours 6 O at 2.36–2.47 Å
V ×16 at 0.5000 0.5000 0.5000; neighbours 6 O at 1.92 Å
B ×32 at 0.7124 0.7124 0.7124; neighbours 3 O at 1.37 Å
S ×8 at 0.6250 0.6250 0.1250; neighbours 4 O at 1.48 Å
O ×96 at 0.6364 0.7732 0.7325; neighbours 1 B at 1.37 Å, 1 V at 1.92 Å, 2 Na at 2.36–2.43 Å
O ×32 at 0.3130 0.4370 0.8130; neighbours 1 S at 1.48 Å, 3 Na at 2.47 Å
Volume 327.3 Å³ per formula unit, formation energy -69.54 eV per formula unit
Same arrangement of atoms: Na6Mn2B4SO16, Li6V2B4SO16, Na6Fe2B4PO16, Li6Fe2B4SO16

USi
Space group Pnma (No. 62), 8 atoms in the conventional cell
Cell: a = 7.702 Å, b = 3.839 Å, c = 5.607 Å
U ×4 at 0.6779 0.2500 0.3849; neighbours 7 Si at 2.91–3.09 Å, 10 U at 3.57–4.14 Å
Si ×4 at 0.5378 0.2500 0.8723; neighbours 2 Si at 2.46 Å, 7 U at 2.91–3.09 Å
Volume 41.4 Å³ per formula unit, formation energy -0.90 eV per formula unit

* * *

# Crystal structure (±0.05 eV per atom)

Ti4Cr
Space group P-1 (No. 2), 10 atoms in the conventional cell
Cell: a = 5.153 Å, b = 5.378 Å, c = 6.911 Å, α = 80.20 °, β = 72.50 °, γ = 62.92 °
Ti ×2 at 0.7721 0.1700 0.1858; neighbours 3 Cr at 2.61–3.58 Å, 11 Ti at 2.78–3.11 Å
Ti ×2 at 0.1880 0.6261 0.2466; neighbours 3 Cr at 2.49–3.04 Å, 12 Ti at 2.76–3.85 Å
Ti ×2 at 0.2557 0.0506 0.3985; neighbours 4 Cr at 2.66–3.18 Å, 10 Ti at 2.83–3.04 Å
Ti ×2 at 0.2901 0.2674 0.9616; neighbours 2 Cr at 2.62–3.60 Å, 12 Ti at 2.76–3.84 Å
Cr ×2 at 0.7038 0.5452 0.4150; neighbours 2 Cr at 2.30–3.40 Å, 12 Ti at 2.49–3.60 Å
Volume 81.3 Å³ per formula unit, formation energy 0.21 eV per formula unit